Relaxed crystal structures (computed, ±1.2 kcal/mol per atom)

### AlO3
Space group C2/c (No. 15), 32 atoms in the conventional cell
Cell: a = 9.856 Å, b = 5.687 Å, c = 8.779 Å, β = 113.39 °
Al ×8; neighbours 6 O at 1.82 Å
O ×8; neighbours 2 Al at 1.82 Å
O ×8; neighbours 2 Al at 1.83 Å
O ×8; neighbours 2 Al at 1.82 Å
Volume 56.5 Å³ per formula unit, formation energy -145 kcal/mol

### LiCuF2
Space group P2_1/c (No. 14), 16 atoms in the conventional cell
Cell: a = 5.944 Å, b = 5.716 Å, c = 5.459 Å, β = 92.90 °
Li ×4; neighbours 5 F at 1.87–2.07 Å
Cu ×4; neighbours 2 F at 1.83 Å
F ×4; neighbours 1 Cu at 1.83 Å, 2 Li at 1.87–1.96 Å
F ×4; neighbours 1 Cu at 1.84 Å, 3 Li at 1.91–2.07 Å
Volume 46.3 Å³ per formula unit, formation energy -203 kcal/mol

### Mg2HgTl
Space group Imm2 (No. 44), 8 atoms in the conventional cell
Cell: a = 3.429 Å, b = 8.329 Å, c = 6.401 Å
Mg ×4; neighbours 3 Hg at 2.86–2.97 Å, 3 Tl at 2.94–3.07 Å, 2 Mg at 3.43 Å
Tl ×2; neighbours 6 Mg at 2.94–3.07 Å, 2 Hg at 3.11 Å, 2 Tl at 3.43 Å
Hg ×2; neighbours 6 Mg at 2.86–2.97 Å, 2 Tl at 3.11 Å
Volume 91.4 Å³ per formula unit, formation energy -12 kcal/mol

### Cs2LiTlBr6
Space group Fm-3m (No. 225), 40 atoms in the conventional cell
Cell: a = 10.812 Å
Cs ×8; neighbours 12 Br at 3.82 Å
Li ×4; neighbours 6 Br at 2.70 Å
Tl ×4; neighbours 6 Br at 2.71 Å
Br ×24; neighbours 1 Li at 2.70 Å, 1 Tl at 2.71 Å, 4 Cs at 3.82 Å
Volume 316.0 Å³ per formula unit, formation energy -333 kcal/mol
Same arrangement of atoms: Ba2YZrO6, Cs2AgGaCl6, HfTiSn2O6, Cs2NaGdCl6

### Li3MnFe2B3O9
Space group Pm (No. 6), 36 atoms in the conventional cell
Cell: a = 8.078 Å, b = 6.189 Å, c = 8.096 Å, β = 119.92 °
Li ×2; neighbours 4 O at 1.94–1.97 Å
Li ×2; neighbours 4 O at 1.92–1.97 Å
Li ×2; neighbours 4 O at 1.92–1.97 Å
Mn ×1; neighbours 5 O at 2.07–2.14 Å
Mn ×1; neighbours 5 O at 2.06–2.14 Å
Fe ×1; neighbours 5 O at 2.00–2.13 Å
Fe ×1; neighbours 5 O at 2.00–2.13 Å
Fe ×1; neighbours 5 O at 2.01–2.13 Å
Fe ×1; neighbours 5 O at 2.03–2.11 Å
B ×1; neighbours 3 O at 1.38 Å
B ×1; neighbours 3 O at 1.38 Å
B ×2; neighbours 3 O at 1.37 Å
B ×2; neighbours 3 O at 1.38 Å
O ×1; neighbours 1 B at 1.38 Å, 2 Li at 1.96 Å, 1 Fe at 2.03 Å
O ×1; neighbours 1 B at 1.38 Å, 2 Li at 1.97 Å, 1 Fe at 2.01 Å
O ×2; neighbours 1 B at 1.38 Å, 1 Li at 1.96 Å, 2 Fe at 2.09 Å
O ×1; neighbours 1 B at 1.38 Å, 2 Li at 1.96 Å, 1 Mn at 2.07 Å
O ×1; neighbours 1 B at 1.38 Å, 2 Li at 1.97 Å, 1 Fe at 2.00 Å
O ×2; neighbours 1 B at 1.37 Å, 1 Li at 1.95 Å, 1 Fe at 2.09 Å, 1 Mn at 2.14 Å
O ×2; neighbours 1 B at 1.38 Å, 1 Li at 1.96 Å, 1 Fe at 2.09 Å, 1 Mn at 2.14 Å
O ×2; neighbours 1 B at 1.38 Å, 1 Li at 1.94 Å, 1 Fe at 2.13 Å, 1 Mn at 2.14 Å
O ×1; neighbours 1 B at 1.38 Å, 2 Li at 1.94 Å, 1 Mn at 2.06 Å
O ×1; neighbours 1 B at 1.38 Å, 2 Li at 1.97 Å, 1 Fe at 2.00 Å
O ×2; neighbours 1 B at 1.38 Å, 1 Li at 1.92 Å, 2 Fe at 2.11 Å
O ×2; neighbours 1 B at 1.38 Å, 1 Li at 1.92 Å, 1 Fe at 2.13 Å, 1 Mn at 2.14 Å
Volume 175.4 Å³ per formula unit, formation energy -965 kcal/mol

### Li2TiVO5
Space group P4/nmm (No. 129), 18 atoms in the conventional cell
Cell: a = 6.626 Å, c = 4.487 Å
Li ×4; neighbours 4 O at 2.03 Å
Ti ×2; neighbours 4 O at 1.81 Å
V ×2; neighbours 5 O at 1.64–1.95 Å
O ×2; neighbours 1 V at 1.64 Å
O ×8; neighbours 1 Ti at 1.81 Å, 1 V at 1.95 Å, 2 Li at 2.03 Å
Volume 98.5 Å³ per formula unit, formation energy -567 kcal/mol
Same arrangement of atoms: Li2VGeO5, Li2CoVO5

* * *

Relaxed crystal structures (±0.03 eV/atom)

### Tb3Al5O12
Space group Ia-3d (No. 230), 160 atoms in the conventional cell
Cell: a = 12.021 Å
Tb ×24 at 0.0000 0.2500 0.6250; neighbours 8 O at 2.32–2.45 Å
Al ×24 at 0.0000 0.2500 0.8750; neighbours 4 O at 1.77 Å
Al ×16 at 0.2500 0.2500 0.2500; neighbours 6 O at 1.92 Å
O ×96 at 0.6999 0.2813 0.3986; neighbours 2 Al at 1.77–1.92 Å, 2 Tb at 2.32–2.45 Å
Volume 217.2 Å³ per formula unit, formation energy -3.683 eV/atom

---

### Al2Tc2O5
Space group P4/mmm (No. 123), 9 atoms in the conventional cell
Cell: a = 3.543 Å, c = 7.257 Å
Al ×2 at 0.0000 0.0000 0.2487; neighbours 5 O at 1.82–1.85 Å
Tc ×1 at 0.5000 0.5000 0.0000; neighbours 8 O at 2.19 Å
Tc ×1 at 0.5000 0.5000 0.5000; neighbours 4 O at 2.51 Å
O ×4 at 0.0000 0.5000 0.1764; neighbours 2 Al at 1.85 Å, 2 Tc at 2.19 Å
O ×1 at 0.0000 0.0000 0.5000; neighbours 2 Al at 1.82 Å, 4 Tc at 2.51 Å
Volume 91.1 Å³ per formula unit, formation energy -1.725 eV/atom

---

### AlW2TeO8
Space group P2/c (No. 13), 24 atoms in the conventional cell
Cell: a = 4.966 Å, b = 5.379 Å, c = 10.685 Å, β = 113.25 °
Al ×2 at 0.5000 0.6675 0.2500; neighbours 6 O at 1.87–2.04 Å
Te ×2 at 0.0000 0.3558 0.2500; neighbours 6 O at 1.98–2.26 Å
W ×4 at 0.2061 0.1339 0.9932; neighbours 6 O at 1.90–2.09 Å, 1 W at 2.55 Å
O ×4 at 0.7607 0.3983 0.3744; neighbours 1 W at 1.97 Å, 1 Al at 2.04 Å, 1 Te at 2.12 Å
O ×4 at 0.3423 0.8728 0.9141; neighbours 2 W at 1.90–2.06 Å, 1 Te at 2.26 Å
O ×4 at 0.2678 0.6266 0.3523; neighbours 1 Al at 1.89 Å, 1 Te at 1.98 Å, 1 W at 2.09 Å
O ×4 at 0.7845 0.8865 0.3630; neighbours 1 Al at 1.87 Å, 2 W at 2.01 Å
Volume 131.1 Å³ per formula unit, formation energy -2.016 eV/atom

---

### AlW2TeO8
Space group P-1 (No. 2), 12 atoms in the conventional cell
Cell: a = 4.744 Å, b = 5.024 Å, c = 8.241 Å, α = 105.38 °, β = 94.98 °, γ = 105.25 °
Al ×1 at 0.5000 0.5000 0.5000; neighbours 6 O at 1.89 Å
Te ×1 at 0.0000 0.5000 0.0000; neighbours 2 O at 2.21 Å
W ×2 at 0.2647 0.0016 0.6382; neighbours 6 O at 1.75–2.32 Å
O ×2 at 0.4021 0.7363 0.6941; neighbours 1 W at 1.77 Å, 1 Al at 1.90 Å
O ×2 at 0.1959 0.2026 0.8304; neighbours 1 W at 1.75 Å, 1 Te at 2.21 Å
O ×2 at 0.3799 0.7441 0.3881; neighbours 1 Al at 1.89 Å, 2 W at 1.90–2.32 Å
O ×2 at 0.1309 0.2200 0.4719; neighbours 1 Al at 1.89 Å, 2 W at 1.91–2.12 Å
Volume 180.1 Å³ per formula unit, formation energy -2.092 eV/atom

---

### AlTiO3
Space group I4mm (No. 107), 10 atoms in the conventional cell
Cell: a = 3.605 Å, c = 10.135 Å
Ti ×2 at 0.0000 0.0000 0.9667; neighbours 5 O at 1.78–2.04 Å
Al ×2 at 0.0000 0.0000 0.6219; neighbours 5 O at 1.72–1.91 Å
O ×2 at 0.0000 0.0000 0.7915; neighbours 1 Al at 1.72 Å, 1 Ti at 1.78 Å
O ×4 at 0.0000 0.5000 0.5611; neighbours 2 Al at 1.91 Å, 2 Ti at 2.04 Å
Volume 65.9 Å³ per formula unit, formation energy -3.130 eV/atom

---

### AlTiO3
Space group P6_3/mmc (No. 194), 10 atoms in the conventional cell
Cell: a = 3.144 Å, c = 11.893 Å
Ti ×2 at 0.3333 0.6667 0.2500; neighbours 5 O at 1.82–2.07 Å
Al ×2 at 0.0000 0.0000 0.0000; neighbours 6 O at 2.03 Å
O ×4 at 0.6667 0.3333 0.9244; neighbours 3 Al at 2.03 Å, 1 Ti at 2.07 Å
O ×2 at 0.0000 0.0000 0.7500; neighbours 3 Ti at 1.82 Å
Volume 50.9 Å³ per formula unit, formation energy -2.988 eV/atom

---

### Al2Ti7O15
Space group C2/m (No. 12), 48 atoms in the conventional cell
Cell: a = 17.965 Å, b = 2.961 Å, c = 9.423 Å, β = 98.58 °
Ti ×4 at 0.9904 0.5000 0.1489; neighbours 6 O at 1.93–2.08 Å, 1 Ti at 2.88 Å
Ti ×4 at 0.8112 0.0000 0.1149; neighbours 6 O at 1.86–2.11 Å
Ti ×4 at 0.8218 0.5000 0.4526; neighbours 6 O at 1.85–2.16 Å
Ti ×2 at 0.0000 0.0000 0.5000; neighbours 6 O at 1.99 Å
Al ×4 at 0.8418 0.0000 0.7770; neighbours 4 O at 1.74–1.79 Å
O ×4 at 0.7265 0.5000 0.1024; neighbours 1 Al at 1.79 Å, 3 Ti at 2.06–2.11 Å
O ×4 at 0.6071 0.0000 0.1952; neighbours 2 Al at 1.74 Å, 1 Ti at 2.08 Å
O ×4 at 0.7005 0.5000 0.4075; neighbours 1 Al at 1.79 Å, 3 Ti at 2.06–2.16 Å
O ×4 at 0.9257 0.5000 0.4926; neighbours 3 Ti at 1.85–1.99 Å
O ×4 at 0.5086 0.5000 0.7128; neighbours 3 Ti at 1.97–1.99 Å
O ×4 at 0.6872 0.5000 0.6869; neighbours 3 Ti at 1.86–1.97 Å
O ×4 at 0.6177 0.0000 0.8963; neighbours 3 Ti at 1.93–1.97 Å
O ×2 at 0.0000 0.0000 0.0000; neighbours 4 Ti at 2.06 Å
Volume 247.8 Å³ per formula unit, formation energy -3.254 eV/atom

---

### Al2Ti2O7
Space group P1 (No. 1), 22 atoms in the conventional cell
Cell: a = 6.299 Å, b = 6.776 Å, c = 7.495 Å, α = 63.77 °, β = 68.58 °, γ = 66.39 °
Ti ×1 at 0.2422 0.6746 0.4783; neighbours 6 O at 1.76–2.33 Å
Ti ×1 at 0.6269 0.6409 0.0854; neighbours 6 O at 1.83–2.23 Å
Ti ×1 at 0.6442 0.5864 0.6494; neighbours 6 O at 1.78–2.33 Å
Ti ×1 at 0.6028 0.1179 0.6459; neighbours 6 O at 1.81–2.55 Å
Al ×1 at 0.5771 0.0568 0.2907; neighbours 5 O at 1.82–1.99 Å
Al ×1 at 0.1061 0.2786 0.5203; neighbours 4 O at 1.74–1.81 Å
Al ×1 at 0.9823 0.1952 0.2362; neighbours 5 O at 1.82–2.04 Å
Al ×1 at 0.0160 0.7124 0.1821; neighbours 4 O at 1.74–1.81 Å
O ×1 at 0.8869 0.0105 0.1396; neighbours 3 Al at 1.77–2.04 Å
O ×1 at 0.2632 0.2063 0.2952; neighbours 3 Al at 1.79–2.01 Å
O ×1 at 0.6599 0.2878 0.3175; neighbours 2 Al at 1.82–1.94 Å, 2 Ti at 2.17–2.23 Å
O ×1 at 0.9771 0.5857 0.4568; neighbours 2 Al at 1.81 Å, 2 Ti at 2.07 Å
O ×1 at 0.2898 0.2818 0.6442; neighbours 1 Al at 1.74 Å, 2 Ti at 1.84–2.33 Å
O ×1 at 0.8072 0.2721 0.6279; neighbours 1 Al at 1.77 Å, 2 Ti at 1.90–2.01 Å
O ×1 at 0.3044 0.6787 0.1844; neighbours 1 Al at 1.74 Å, 2 Ti at 1.84–2.08 Å
O ×1 at 0.5499 0.7571 0.3307; neighbours 1 Al at 1.99 Å, 3 Ti at 2.01–2.33 Å
O ×1 at 0.3409 0.5865 0.7133; neighbours 2 Ti at 1.79–1.85 Å
O ×1 at 0.9521 0.5241 0.1159; neighbours 2 Al at 1.78–1.96 Å, 1 Ti at 1.94 Å
O ×1 at 0.5836 0.9096 0.5611; neighbours 1 Al at 1.83 Å, 2 Ti at 1.84–1.90 Å
O ×1 at 0.6138 0.9346 0.9081; neighbours 2 Ti at 1.81–1.83 Å
O ×1 at 0.6977 0.5130 0.8914; neighbours 2 Ti at 1.78–1.84 Å
O ×1 at 0.0261 0.9392 0.4756; neighbours 2 Ti at 1.76–2.55 Å, 1 Al at 1.88 Å
Volume 128.0 Å³ per formula unit, formation energy -3.077 eV/atom

* * *

Relaxed crystal structure (±0.7 kcal/mol per atom)

### AlO2
Space group Cmcm (No. 63), 12 atoms in the conventional cell
Cell: a = 3.430 Å, b = 4.917 Å, c = 7.189 Å
Al ×4 at 0.0000 0.5844 0.7500; neighbours 5 O at 1.81–1.84 Å
O ×4 at 0.5000 0.0000 0.0000; neighbours 2 Al at 1.84 Å
O ×4 at 0.0000 0.9516 0.7500; neighbours 3 Al at 1.81–1.84 Å
Volume 30.3 Å³ per formula unit, formation energy -161 kcal/mol

* * *

Relaxed crystal structures (±1.2 kcal/mol per atom)

Al2O3
Space group P1 (No. 1), 100 atoms in the conventional cell
Cell: a = 10.115 Å, b = 10.291 Å, c = 10.683 Å, α = 88.08 °, β = 88.42 °, γ = 89.07 °
Al: neighbours 4 to 6 O at 1.68–2.29 Å
O: neighbours 2 to 4 Al at 1.68–2.29 Å
Volume 55.5 Å³ per formula unit, formation energy -372 kcal/mol

Mg5Hg
Space group Amm2 (No. 38), 12 atoms in the conventional cell
Cell: a = 5.003 Å, b = 3.258 Å, c = 15.886 Å
Mg ×2 at 0.5000 0.0000 0.9996; neighbours 12 Mg at 3.10–3.26 Å
Mg ×2 at 0.5000 0.5000 0.8284; neighbours 8 Mg at 3.05–3.26 Å, 4 Hg at 3.09 Å
Mg ×2 at 0.5000 0.0000 0.6659; neighbours 10 Mg at 3.05–3.26 Å, 2 Hg at 3.08 Å
Mg ×2 at 0.0000 0.5000 0.9418; neighbours 2 Hg at 3.06 Å, 10 Mg at 3.08–3.26 Å
Mg ×2 at 0.0000 0.5000 0.6193; neighbours 2 Hg at 3.01 Å, 10 Mg at 3.08–3.26 Å
Hg ×2 at 0.0000 0.0000 0.7785; neighbours 10 Mg at 3.01–3.09 Å, 2 Hg at 3.26 Å
Volume 129.5 Å³ per formula unit, formation energy -12 kcal/mol

AsCl3
Space group P2_12_12_1 (No. 19), 16 atoms in the conventional cell
Cell: a = 4.188 Å, b = 9.282 Å, c = 11.210 Å
As ×4 at 0.5044 0.6987 0.7876; neighbours 3 Cl at 2.18 Å
Cl ×4 at 0.7535 0.5168 0.8674; neighbours 1 As at 2.18 Å
Cl ×4 at 0.7295 0.2957 0.1210; neighbours 1 As at 2.18 Å
Cl ×4 at 0.7363 0.1318 0.3820; neighbours 1 As at 2.19 Å
Volume 109.0 Å³ per formula unit, formation energy -78 kcal/mol

VP2O7
Space group Fdd2 (No. 43), 80 atoms in the conventional cell
Cell: a = 15.463 Å, b = 15.558 Å, c = 4.213 Å
V ×8 at 0.2500 0.2500 0.5912; neighbours 6 O at 1.59–2.63 Å
P ×16 at 0.7052 0.0445 0.8676; neighbours 4 O at 1.47–1.59 Å
O ×16 at 0.6203 0.0280 0.7156; neighbours 1 P at 1.48 Å, 1 V at 1.98 Å
O ×16 at 0.4708 0.1224 0.7747; neighbours 1 P at 1.47 Å, 1 V at 1.98 Å
O ×16 at 0.5295 0.2184 0.3628; neighbours 2 P at 1.58 Å
O ×8 at 0.5000 0.0000 0.2178; neighbours 2 V at 1.59–2.63 Å
Volume 126.7 Å³ per formula unit, formation energy -572 kcal/mol

* * *

GAlO3 in Pnma (No. 62): G = Eu, Gd, Tb and Dy (±0.03 eV per atom)

| compound | a (Å) | b (Å) | c (Å) | volume per formula unit (Å³) | G–O distance (Å) | energy of formation (eV per formula unit) |
| --- | --- | --- | --- | --- | --- | --- |
| EuAlO3 | 5.283 | 7.422 | 5.244 | 51.4 | 2.31 | -17.68 |
| GdAlO3 | 5.281 | 7.404 | 5.226 | 51.1 | 2.30 | -18.63 |
| TbAlO3 | 5.287 | 7.378 | 5.201 | 50.7 | 2.27 | -18.69 |
| DyAlO3 | 5.298 | 7.358 | 5.178 | 50.5 | 2.26 | -18.72 |